# Crystal structures (calculated, from a machine-learned potential, ±0.05 eV per atom)

KCuF3
Space group P4/mbm (No. 127), 10 atoms in the conventional cell
Cell: a = 5.813 Å, c = 3.898 Å
K ×2; neighbours 12 F at 2.84–2.91 Å
Cu ×2; neighbours 6 F at 1.88–2.23 Å
F ×4; neighbours 2 Cu at 1.88–2.23 Å, 4 K at 2.84 Å
F ×2; neighbours 2 Cu at 1.95 Å, 4 K at 2.91 Å
Volume 65.9 Å³ per formula unit, formation energy -12.00 eV per formula unit
Same arrangement of atoms: TlPuO3, CsPuO3

---

Ba3La2Cr2Ti3O15
Space group Cmmm (No. 65), 50 atoms in the conventional cell
Cell: a = 5.578 Å, b = 27.657 Å, c = 3.930 Å
Ba ×2; neighbours 12 O at 2.79–2.88 Å
Ba ×4; neighbours 12 O at 2.79–2.84 Å
La ×4; neighbours 12 O at 2.55–2.79 Å
Ti ×2; neighbours 6 O at 1.97–1.98 Å
Ti ×4; neighbours 6 O at 1.93–1.99 Å
Cr ×4; neighbours 6 O at 1.95–1.98 Å
O ×2; neighbours 2 Ti at 1.97 Å, 4 Ba at 2.79–2.82 Å
O ×4; neighbours 2 Cr at 1.97 Å, 3 La at 2.55–2.79 Å, 1 Ba at 2.84 Å
O ×4; neighbours 2 Cr at 1.95 Å, 4 La at 2.74 Å
O ×4; neighbours 2 Ti at 1.97 Å, 1 La at 2.73 Å, 3 Ba at 2.79–2.88 Å
O ×8; neighbours 2 Ti at 1.98 Å, 4 Ba at 2.79 Å
O ×8; neighbours 1 Ti at 1.93 Å, 1 Cr at 1.98 Å, 2 La at 2.74 Å, 2 Ba at 2.83 Å
Volume 303.2 Å³ per formula unit, formation energy -83.00 eV per formula unit

---

Ba2CdIn
Space group Amm2 (No. 38), 8 atoms in the conventional cell
Cell: a = 4.095 Å, b = 8.639 Å, c = 8.236 Å
Ba ×4; neighbours 4 Cd at 3.56–3.71 Å, 4 In at 3.59–3.68 Å, 6 Ba at 3.95–4.69 Å
Cd ×2; neighbours 1 In at 3.51 Å, 8 Ba at 3.56–3.71 Å
In ×2; neighbours 1 Cd at 3.51 Å, 8 Ba at 3.59–3.68 Å
Volume 145.7 Å³ per formula unit, formation energy -1.61 eV per formula unit

Sc2Pd
Space group Fd-3m (No. 227), 96 atoms in the conventional cell, origin choice 2
Cell: a = 12.395 Å
Sc ×16 at 0.5000 0.7500 0.2500; neighbours 6 Pd at 2.73 Å, 6 Sc at 3.22 Å
Sc ×48 at 0.8750 0.3750 0.6909; neighbours 4 Pd at 2.83–3.22 Å, 10 Sc at 3.22–3.31 Å
Pd ×32 at 0.7857 0.4643 0.4643; neighbours 9 Sc at 2.73–3.22 Å, 3 Pd at 3.13 Å
Volume 59.5 Å³ per formula unit, formation energy -1.99 eV per formula unit
Same arrangement of atoms: Sc2Ir, Sc2Ni

---

Li2VPO4F
Space group Pbcn (No. 60), 72 atoms in the conventional cell
Cell: a = 5.032 Å, b = 12.908 Å, c = 11.285 Å
Li ×8 at 0.7097 0.7571 0.6763; neighbours 4 O at 2.05–2.20 Å, 2 F at 2.20–2.22 Å
Li ×8 at 0.7148 0.3641 0.9100; neighbours 4 O at 1.96–2.26 Å, 2 F at 2.10–2.34 Å
V ×8 at 0.7180 0.4863 0.6748; neighbours 2 F at 2.04–2.08 Å, 4 O at 2.09–2.18 Å, 1 V at 2.77 Å
P ×8 at 0.7043 0.1296 0.9154; neighbours 4 O at 1.52–1.55 Å
O ×8 at 0.6026 0.8785 0.0921; neighbours 1 P at 1.55 Å, 1 V at 2.18 Å, 2 Li at 2.20–2.26 Å
O ×8 at 0.6782 0.5317 0.8555; neighbours 1 P at 1.55 Å, 2 V at 2.11–2.13 Å, 1 Li at 2.26 Å
O ×8 at 0.6899 0.7256 0.8538; neighbours 1 P at 1.52 Å, 3 Li at 1.96–2.08 Å
O ×8 at 0.7048 0.3703 0.5451; neighbours 1 P at 1.53 Å, 1 V at 2.09 Å, 2 Li at 2.12–2.17 Å
F ×4 at 0.5000 0.8943 0.7500; neighbours 2 V at 2.04 Å, 4 Li at 2.22–2.34 Å
F ×4 at 0.5000 0.3665 0.7500; neighbours 2 V at 2.08 Å, 4 Li at 2.10–2.20 Å
Volume 91.6 Å³ per formula unit, formation energy -23.91 eV per formula unit

---

Ta2C3N6
Space group C2/c (No. 15), 44 atoms in the conventional cell
Cell: a = 9.071 Å, b = 5.787 Å, c = 10.193 Å, β = 101.80 °
Ta ×8 at 0.3922 0.2470 0.9966; neighbours 6 N at 2.09–2.25 Å, 1 Ta at 2.59 Å
C ×4 at 0.0000 0.4524 0.2500; neighbours 2 N at 1.23 Å
C ×8 at 0.1580 0.9003 0.2274; neighbours 2 N at 1.22 Å
N ×8 at 0.2842 0.6392 0.6558; neighbours 1 C at 1.22 Å, 2 Ta at 2.09–2.16 Å
N ×8 at 0.0923 0.0598 0.6117; neighbours 1 C at 1.23 Å, 2 Ta at 2.14–2.25 Å
N ×8 at 0.4757 0.0463 0.6269; neighbours 1 C at 1.23 Å, 2 Ta at 2.19–2.23 Å
Volume 130.9 Å³ per formula unit, formation energy -0.58 eV per formula unit

---

TlInS2
Space group P2/m (No. 10), 4 atoms in the conventional cell
Cell: a = 4.863 Å, b = 4.087 Å, c = 5.227 Å, β = 112.31 °
Tl ×1 at 0.5000 0.0000 0.0000; neighbours 2 In at 2.81 Å, 4 S at 3.07 Å
In ×1 at 0.0000 0.0000 0.5000; neighbours 2 Tl at 2.81 Å, 4 S at 2.84 Å
S ×2 at 0.2984 0.5000 0.3299; neighbours 1 S at 2.09 Å, 2 In at 2.84 Å, 2 Tl at 3.07 Å
Volume 96.1 Å³ per formula unit, formation energy -0.92 eV per formula unit